## Relaxed crystal structure (calculated, ±0.03 eV per atom)

### Pr2Ti2O7
Space group P2_1 (No. 4), 44 atoms in the conventional cell
Cell: a = 7.671 Å, b = 5.460 Å, c = 12.963 Å, β = 98.56 °
Pr ×2; neighbours 7 O at 2.31–2.45 Å
Pr ×2; neighbours 10 O at 2.38–3.24 Å
Pr ×2; neighbours 11 O at 2.32–3.36 Å
Pr ×2; neighbours 12 O at 2.37–3.20 Å
Ti ×2; neighbours 6 O at 1.77–2.25 Å
Ti ×2; neighbours 6 O at 1.83–2.20 Å
Ti ×2; neighbours 6 O at 1.81–2.24 Å
Ti ×2; neighbours 6 O at 1.81–2.21 Å
O ×2; neighbours 2 Ti at 1.95–1.99 Å, 2 Pr at 2.45–2.72 Å
O ×2; neighbours 2 Ti at 1.97–1.99 Å, 3 Pr at 2.48–3.21 Å
O ×2; neighbours 1 Ti at 1.89 Å, 3 Pr at 2.41–2.49 Å
O ×2; neighbours 1 Ti at 1.85 Å, 3 Pr at 2.40–2.43 Å
O ×2; neighbours 1 Ti at 1.77 Å, 3 Pr at 2.31–3.24 Å
O ×2; neighbours 1 Ti at 1.83 Å, 3 Pr at 2.40–2.48 Å
O ×2; neighbours 2 Ti at 1.92–2.02 Å, 2 Pr at 2.32–2.45 Å
O ×2; neighbours 2 Ti at 1.93–1.98 Å, 2 Pr at 2.35–2.48 Å
O ×2; neighbours 2 Ti at 1.95 Å, 3 Pr at 2.46–3.01 Å
O ×2; neighbours 2 Ti at 1.99 Å, 3 Pr at 2.37–3.14 Å
O ×2; neighbours 2 Ti at 1.94–2.21 Å, 4 Pr at 2.41–3.20 Å
O ×2; neighbours 2 Ti at 1.95–2.24 Å, 4 Pr at 2.40–3.19 Å
O ×2; neighbours 2 Ti at 1.81–2.20 Å, 3 Pr at 2.60–3.36 Å
O ×2; neighbours 2 Ti at 1.81–2.25 Å, 2 Pr at 2.62 Å
Volume 134.2 Å³ per formula unit, formation energy -39.88 eV per formula unit